Mixtures of solids and their lowest-energy products at 0 K (calculated)

TiI4 + BiI3: no products of lower energy found
Al2Te3 + BaTe = BaAl2Te4   -60 ± 20 kJ/mol
WO3 + ThO2: no products of lower energy found
NaCl + Rh: no products of lower energy found
3 PtI2 + 2 Ac = 3 Pt + 2 AcI3   -1181 ± 20 kJ/mol
DyI3 + GaI3: no products of lower energy found
3 FeCl3 + Ir = 3 FeCl2 + IrCl3   -65 ± 20 kJ/mol
GaCl3 + Er = Ga + ErCl3   -448 ± 10 kJ/mol
3 TaI5 + 5 Ac = 3 Ta + 5 AcI3   -2324 ± 40 kJ/mol
CoCl2 + TlCl3: no products of lower energy found